Crystal structure (computed, ±0.7 kcal/mol per atom)

Li3V2O4F2
Space group P-1 (No. 2), 44 atoms in the conventional cell
Cell: a = 5.058 Å, b = 5.849 Å, c = 14.615 Å, α = 90.07 °, β = 96.69 °, γ = 90.26 °
Li ×2 at 0.5030 0.7764 0.0007; neighbours 6 F at 1.96–2.24 Å
Li ×2 at 0.9929 0.7588 0.4999; neighbours 6 O at 2.08–2.22 Å
Li ×2 at 0.1100 0.7420 0.8771; neighbours 3 F at 1.78–1.82 Å, 1 O at 2.06 Å
Li ×2 at 0.8924 0.7504 0.1266; neighbours 3 F at 1.79–1.83 Å, 1 O at 2.01 Å
Li ×1 at 0.0000 0.0000 0.0000; neighbours 6 F at 1.91–2.04 Å
Li ×1 at 0.5000 0.5000 0.5000; neighbours 6 O at 2.13–2.15 Å
Li ×2 at 0.6427 0.4982 0.8739; neighbours 3 F at 1.78 Å, 1 O at 2.04 Å
V ×2 at 0.6054 0.7529 0.3346; neighbours 6 O at 1.96–2.05 Å, 1 V at 2.81 Å
V ×2 at 0.3924 0.7440 0.6626; neighbours 6 O at 1.97–2.05 Å, 1 V at 2.85 Å
V ×2 at 0.1232 0.9903 0.3333; neighbours 6 O at 1.80–2.05 Å, 1 V at 2.81 Å
V ×2 at 0.0995 0.4899 0.3274; neighbours 6 O at 1.80–2.03 Å, 1 V at 2.85 Å
O ×2 at 0.9258 0.7504 0.2653; neighbours 3 V at 1.93–2.01 Å, 1 Li at 2.01 Å
O ×2 at 0.0707 0.7431 0.7355; neighbours 3 V at 1.80–2.05 Å, 1 Li at 2.06 Å
O ×2 at 0.7090 0.7408 0.5914; neighbours 3 V at 1.98–2.04 Å, 2 Li at 2.08–2.13 Å
O ×2 at 0.2830 0.7360 0.4068; neighbours 3 V at 1.96–2.05 Å, 2 Li at 2.12–2.15 Å
O ×2 at 0.4073 0.0069 0.2703; neighbours 3 V at 1.80–1.97 Å
O ×2 at 0.1782 0.9949 0.5945; neighbours 3 V at 1.95–2.04 Å, 2 Li at 2.09–2.11 Å
O ×2 at 0.4149 0.5020 0.2666; neighbours 3 V at 1.92–1.97 Å, 1 Li at 2.04 Å
O ×2 at 0.1975 0.4936 0.5902; neighbours 3 V at 1.99–2.03 Å, 3 Li at 2.13–2.22 Å
F ×2 at 0.2026 0.7551 0.0790; neighbours 4 Li at 1.78–2.04 Å
F ×2 at 0.7960 0.7538 0.9209; neighbours 4 Li at 1.78–2.04 Å
F ×2 at 0.7187 0.0019 0.0763; neighbours 5 Li at 1.82–1.98 Å
F ×2 at 0.6825 0.5041 0.0894; neighbours 5 Li at 1.79–2.24 Å
Volume 107.4 Å³ per formula unit, formation energy -683 kcal/mol

---

Crystal structures (±0.03 eV per atom)

LiVOF2
Space group P1 (No. 1), 40 atoms in the conventional cell
Cell: a = 5.320 Å, b = 8.752 Å, c = 9.841 Å, α = 90.59 °, β = 90.36 °, γ = 90.40 °
Li ×1; neighbours 2 F at 1.80–1.95 Å, 2 O at 1.91–1.98 Å
Li ×1; neighbours 2 F at 1.80–1.95 Å, 2 O at 1.90–1.94 Å
Li ×1; neighbours 3 F at 1.78–1.97 Å, 1 O at 1.94 Å
Li ×1; neighbours 2 F at 1.84–1.94 Å, 2 O at 1.91–1.98 Å
Li ×1; neighbours 4 F at 1.79–1.90 Å
Li ×1; neighbours 4 F at 1.80–1.90 Å
Li ×1; neighbours 3 F at 1.84–1.92 Å, 1 O at 1.92 Å
Li ×1; neighbours 4 F at 1.80–1.90 Å
V ×1; neighbours 3 O at 1.82–2.02 Å, 3 F at 1.97–2.19 Å
V ×1; neighbours 2 O at 1.85–1.95 Å, 4 F at 1.94–2.15 Å
V ×1; neighbours 2 O at 1.84–1.95 Å, 4 F at 1.94–2.15 Å
V ×1; neighbours 3 O at 1.82–2.02 Å, 3 F at 1.97–2.20 Å
V ×1; neighbours 3 O at 1.91–2.02 Å, 3 F at 1.99–2.10 Å
V ×1; neighbours 2 O at 1.82–1.97 Å, 4 F at 1.96–2.16 Å
V ×1; neighbours 2 O at 1.92–2.01 Å, 4 F at 1.93–2.04 Å
V ×1; neighbours 4 O at 1.88–2.05 Å, 2 F at 1.99–2.17 Å
O ×1; neighbours 1 Li at 1.94 Å, 3 V at 1.95–2.02 Å
O ×1; neighbours 3 V at 1.95–2.02 Å, 1 Li at 1.98 Å
O ×1; neighbours 2 V at 1.82–1.85 Å, 1 Li at 1.91 Å
O ×1; neighbours 2 V at 1.82–1.84 Å, 1 Li at 1.90 Å
O ×1; neighbours 2 V at 1.82–1.88 Å, 1 Li at 1.91 Å
O ×1; neighbours 3 V at 1.92–2.02 Å, 1 Li at 1.98 Å
O ×1; neighbours 3 V at 1.91–2.03 Å, 1 Li at 1.94 Å
O ×1; neighbours 1 Li at 1.92 Å, 3 V at 1.95–2.05 Å
F ×1; neighbours 2 Li at 1.80–1.95 Å, 1 V at 1.94 Å
F ×1; neighbours 2 Li at 1.80–1.95 Å, 1 V at 1.94 Å
F ×1; neighbours 2 Li at 1.78–1.94 Å, 1 V at 1.96 Å
F ×1; neighbours 2 Li at 1.84–1.97 Å, 1 V at 1.93 Å
F ×1; neighbours 1 Li at 1.87 Å, 2 V at 1.99–2.01 Å
F ×1; neighbours 1 Li at 1.90 Å, 3 V at 2.10–2.17 Å
F ×1; neighbours 1 Li at 1.83 Å, 2 V at 2.02–2.04 Å
F ×1; neighbours 1 Li at 1.83 Å, 2 V at 1.99–2.16 Å
F ×1; neighbours 2 Li at 1.79–1.86 Å, 1 V at 1.96 Å
F ×1; neighbours 2 Li at 1.80–1.88 Å, 1 V at 1.98 Å
F ×1; neighbours 2 Li at 1.80–1.92 Å, 1 V at 1.96 Å
F ×1; neighbours 2 Li at 1.84–1.87 Å, 1 V at 1.96 Å
F ×1; neighbours 1 Li at 1.86 Å, 2 V at 1.97–2.15 Å
F ×1; neighbours 1 Li at 1.84 Å, 2 V at 1.97–2.15 Å
F ×1; neighbours 1 Li at 1.90 Å, 3 V at 2.13–2.19 Å
F ×1; neighbours 1 Li at 1.90 Å, 3 V at 2.13–2.20 Å
Volume 57.3 Å³ per formula unit, formation energy -14.37 eV per formula unit

LiV6O7F5
Space group Pc (No. 7), 38 atoms in the conventional cell
Cell: a = 6.467 Å, b = 9.023 Å, c = 9.342 Å, β = 133.21 °
Li ×2; neighbours 1 F at 1.81 Å, 3 O at 1.85–1.88 Å
V ×2; neighbours 3 O at 1.87–1.97 Å, 3 F at 2.05–2.12 Å
V ×2; neighbours 4 O at 1.95–2.00 Å, 2 F at 2.06 Å
V ×2; neighbours 3 O at 1.87–2.00 Å, 3 F at 2.01–2.09 Å
V ×2; neighbours 3 O at 1.90–1.98 Å, 3 F at 2.04 Å
V ×2; neighbours 4 O at 1.95–1.99 Å, 2 F at 2.13 Å
V ×2; neighbours 4 O at 1.86–2.02 Å, 2 F at 2.09–2.31 Å
O ×2; neighbours 1 Li at 1.85 Å, 3 V at 1.95–1.97 Å
O ×2; neighbours 3 V at 1.86–1.91 Å
O ×2; neighbours 3 V at 1.90–1.97 Å
O ×2; neighbours 1 Li at 1.88 Å, 3 V at 1.99–2.00 Å
O ×2; neighbours 1 Li at 1.85 Å, 3 V at 1.98–2.02 Å
O ×2; neighbours 3 V at 1.87–1.95 Å
O ×2; neighbours 3 V at 1.87–1.98 Å
F ×2; neighbours 3 V at 2.05–2.13 Å
F ×2; neighbours 1 Li at 1.81 Å, 3 V at 2.09–2.31 Å
F ×2; neighbours 3 V at 2.04–2.13 Å
F ×2; neighbours 3 V at 2.05–2.09 Å
F ×2; neighbours 3 V at 2.01–2.06 Å
Volume 198.7 Å³ per formula unit, formation energy -51.47 eV per formula unit

Li2VOF4
Space group P2_12_12_1 (No. 19), 32 atoms in the conventional cell
Cell: a = 5.008 Å, b = 6.846 Å, c = 9.628 Å
Li ×4; neighbours 4 F at 1.90–2.28 Å, 1 O at 1.98 Å
Li ×4; neighbours 5 F at 1.95–2.28 Å, 1 O at 2.25 Å
V ×4; neighbours 1 O at 1.60 Å, 5 F at 1.92–2.15 Å
O ×4; neighbours 1 V at 1.60 Å, 2 Li at 1.98–2.25 Å
F ×4; neighbours 2 V at 1.96–2.15 Å, 1 Li at 2.00 Å
F ×4; neighbours 2 Li at 1.90–1.95 Å, 1 V at 1.92 Å
F ×4; neighbours 1 V at 1.94 Å, 3 Li at 1.96–2.28 Å
F ×4; neighbours 1 V at 1.94 Å, 3 Li at 1.99–2.28 Å
Volume 82.5 Å³ per formula unit, formation energy -24.11 eV per formula unit